Polymorphs of BaSrYNbO6 (computed, ±1.5 kcal/mol)

a) F-43m, 146.2 Å³ per formula unit, energy above the lowest 5.8 kcal/mol; a = 8.362 Å
   Ba: 12 O at 2.96 Å
   Sr: 12 O at 2.96 Å
   Y: 6 O at 2.20 Å
   Nb: 6 O at 1.98 Å
   O: 1 Nb at 1.98 Å, 1 Y at 2.20 Å, 2 Sr at 2.96 Å, 2 Ba at 2.96 Å
b) P-1, 144.0 Å³ per formula unit, energy above the lowest 0.0 kcal/mol; a = 5.886 Å, b = 5.887 Å, c = 8.313 Å, α = 89.9 °, β = 89.9 °, γ = 89.6 °
   Ba: 12 O at 2.74–3.44 Å
   Sr: 12 O at 2.57–3.32 Å
   Y: 6 O at 2.22–2.24 Å
   Nb: 6 O at 1.98–2.00 Å
   O: 1 Nb at 1.98–2.00 Å, 1 Y at 2.22–2.24 Å, 2 Ba at 2.74–3.44 Å, 2 Sr at 2.57–3.32 Å
c) P222, 144.2 Å³ per formula unit, energy above the lowest 0.3 kcal/mol; a = 8.300 Å, b = 8.337 Å, c = 8.338 Å
   Ba: 12 O at 2.71–3.33 Å
   Sr: 12 O at 2.55–3.35 Å
   Y: 6 O at 2.21–2.24 Å
   Nb: 6 O at 1.97–2.00 Å
   O: 1 Nb at 1.97–2.00 Å, 1 Y at 2.21–2.24 Å, 1 to 3 Ba at 2.71–3.33 Å, 1 to 3 Sr at 2.55–3.35 Å

Polymorphs of BaSrYSbO6 (±7 meV/atom)

A) P222, 143.3 Å³ per formula unit, energy above the lowest 0 meV/atom; a = 8.294 Å, b = 8.308 Å, c = 8.319 Å
   Ba: 12 O at 2.74–3.26 Å
   Sr: 12 O at 2.61–3.27 Å
   Y: 6 O at 2.19–2.23 Å
   Sb: 6 O at 1.97–1.99 Å
   O: 1 Sb at 1.97–1.99 Å, 1 Y at 2.19–2.23 Å, 1 to 3 Ba at 2.74–3.26 Å, 1 to 3 Sr at 2.61–3.27 Å
B) F-43m, 144.2 Å³ per formula unit, energy above the lowest 12 meV/atom; a = 8.325 Å
   Ba: 12 O at 2.95 Å
   Sr: 12 O at 2.95 Å
   Y: 6 O at 2.19 Å
   Sb: 6 O at 1.97 Å
   O: 1 Sb at 1.97 Å, 1 Y at 2.19 Å, 2 Sr at 2.95 Å, 2 Ba at 2.95 Å

Polymorphs of BaTaF7

A) Pa-3, 119.2 Å³ per formula unit, energy above the lowest 0 meV/atom
   Ba: 12 to 14 F at 2.71–3.18 Å
   Ta: 7 F at 1.92–2.00 Å
   F: 1 Ta at 1.92–2.00 Å, 1 to 2 Ba at 2.71–3.18 Å

B) P2_1/c, 135.5 Å³ per formula unit, energy above the lowest 129 meV/atom
   Ba: 12 F at 2.43–3.26 Å
   Ta: 6 F at 1.88–1.92 Å
   F: 0 to 1 Ta at 1.88–1.92 Å, 1 to 2 Ba at 2.43–3.26 Å